# Lowest-energy products of mixtures of solids, 0 K (computed)

Tm2S3 + Fe: no products of lower energy found
IrSe2 + Hg: no products of lower energy found

* * *

# Tm–S compounds (±0.7 kcal/mol per atom of the compound)

compound: TmS, Tm5S7, Tm2S3, TmS2
S per Tm: 1.00, 1.40, 1.50, 2.00
formation energy per Tm (kcal/mol): -104, -131, -136, -136
formation energy per S (kcal/mol): -104, -94, -91, -68

5 TmS + 2 S -> Tm5S7: -137 ± 9 kcal/mol, or -69 per S
2 Tm5S7 + S → 5 Tm2S3: -53 ± 20 kcal/mol, or -53 per S
Tm2S3 + S → 2 TmS2: 1 ± 5 kcal/mol, or 1 per S

* * *

# Bond lengths by coordination number

- Tm(III)–S: neighbours 6, average length, median 2.70 Å, average length, middle 80% 2.66–2.73 Å, crystals 28, example CaTm2S4
- Tm(III)–S: neighbours 7, average length, median 2.77 Å, average length, middle 80% 2.75–2.82 Å, crystals 10, example MgTm2S4

* * *

# Lowest-energy products of mixtures of solids, 0 K

Tm2S3 + Ru: no products of lower energy found
AlCl3 + W: no products of lower energy found
6 NbCl5 + 5 Mo ⟶ 5 MoCl2 + Nb3Cl8 + 3 NbCl4   -101 ± 18 kcal/mol
Be3N2 + Ac: no products of lower energy found
3 BeTe + 2 Pr ⟶ 3 Be + Pr2Te3   -121 ± 7 kcal/mol
15 PuTe2 + 30 Pt ⟶ 7 PuPt3 + 9 PtTe2 + 4 Pu2Te3   -90 ± 40 kcal/mol
3 HgF2 + 2 Co ⟶ Hg + 2 CoF2 + Hg2F2   -119 ± 5 kcal/mol
PtS2 + 2 Fe ⟶ FePt + FeS2   -28 ± 4 kcal/mol

* * *

# MgTm2S4 polymorphs (±7 meV/atom)

1) P-1, 174.8 Å³ per formula unit, energy above the lowest 195 meV/atom; a = 7.284 Å, b = 8.567 Å, c = 11.463 Å, α = 100.2 °, β = 96.4 °, γ = 91.1 °
   Tm: 5 to 6 S at 2.52–2.96 Å
   Mg: 4 to 5 S at 2.36–2.79 Å
   S: 2 to 3 Tm at 2.52–2.96 Å, 0 to 2 Mg at 2.36–2.79 Å
2) Fd-3m, 165.7 Å³ per formula unit, energy above the lowest 0 meV/atom; a = 10.984 Å
   Tm: 6 S at 2.69 Å
   Mg: 4 S at 2.47 Å
   S: 1 Mg at 2.47 Å, 3 Tm at 2.69 Å
3) I-42d, 159.7 Å³ per formula unit, energy above the lowest 41 meV/atom; a = 8.934 Å, c = 8.004 Å
   Tm: 6 S at 2.65–2.75 Å
   Mg: 4 S at 2.49 Å
   S: 1 Mg at 2.49 Å, 3 Tm at 2.65–2.75 Å

* * *

# Lowest-energy products of mixtures of solids, 0 K

Tm2S3 + PtS: no products of lower energy found
TbCl3 + CCl4: no products of lower energy found
CaCl2 + Tc: no products of lower energy found
SrS + H2S: no products of lower energy found
FeF2 + CrF3: no products of lower energy found
SnS2 + MgS: no products of lower energy found
ThBr4 + Cd: no products of lower energy found
La2Se3 + Np = 2 LaSe + NpSe   -58 ± 20 kJ/mol

* * *

# TmSbO4 polymorphs

A) P-1, 72.5 Å³ per formula unit, relative energy 0 meV/atom; a = 5.288 Å, b = 7.400 Å, c = 7.494 Å, α = 81.4 °, β = 88.2 °, γ = 89.8 °
   Tm: 8 O at 2.16–3.10 Å
   Sb: 6 O at 1.92–2.01 Å
   O: 1 to 2 Sb at 1.92–2.01 Å, 1 to 3 Tm at 2.16–3.10 Å
B) P2_1/c, 72.5 Å³ per formula unit, relative energy 0 meV/atom; a = 7.495 Å, b = 5.283 Å, c = 7.402 Å, β = 98.5 °
   Tm: 8 O at 2.18–2.87 Å
   Sb: 6 O at 1.93–2.01 Å
   O: 1 to 2 Sb at 1.93–2.01 Å, 1 to 3 Tm at 2.18–2.87 Å

* * *

# Tm5X2Sb (I4/mcm), X = Ni, Pd and Pt (±0.05 eV/atom)

| compound | a (Å) | c (Å) | volume per formula unit (Å³) | X–Tm distance (Å) | formation energy from the elements (eV/atom) |
| --- | --- | --- | --- | --- | --- |
| Tm5Ni2Sb | 7.546 | 12.869 | 183.2 | 2.81 | -0.604 |
| Tm5Pd2Sb | 7.652 | 13.102 | 191.8 | 2.92 | -0.850 |
| Tm5Pt2Sb | 7.672 | 13.059 | 192.2 | 2.88 | -1.056 |

* * *

# Tm5Sb3 polymorphs (±7 meV/atom)

A) P6_3/mcm, 204.8 Å³ per formula unit, energy above the lowest 0 meV/atom
   Tm: 8 Tm at 3.09–3.71 Å, 6 Sb at 3.11 Å
   Tm: 5 Sb at 2.99–3.34 Å, 10 Tm at 3.70–3.75 Å
   Sb: 9 Tm at 2.99–3.34 Å
B) Pnma, 209.7 Å³ per formula unit, energy above the lowest 4 meV/atom
   Tm: 5 Sb at 2.95–3.44 Å, 10 Tm at 3.25–4.43 Å
   Tm: 5 Sb at 3.03–3.10 Å, 10 Tm at 3.25–4.58 Å
   Tm: 6 Sb at 2.99–3.36 Å, 12 Tm at 3.41–4.57 Å
   Tm: 5 Sb at 2.96–3.24 Å, 12 Tm at 3.35–4.57 Å
   Sb: 9 Tm at 3.09–3.44 Å
   Sb: 8 Tm at 2.95–3.36 Å

* * *

# TmScO3 polymorphs

1) Amm2, 75.9 Å³ per formula unit, energy above the lowest 89 meV/atom
   Tm: 6 O at 2.22–2.29 Å
   Sc: 5 O at 1.96–2.10 Å
   O: 2 Sc at 2.10 Å, 2 Tm at 2.29 Å
   O: 1 Sc at 1.96 Å, 2 Tm at 2.23 Å
   O: 2 Sc at 2.07 Å, 2 Tm at 2.22 Å

2) Pnma, 59.8 Å³ per formula unit, energy above the lowest 0 meV/atom
   Tm: 8 O at 2.19–2.86 Å
   Sc: 6 O at 2.07–2.12 Å
   O: 2 Sc at 2.07–2.09 Å, 3 Tm at 2.22–2.86 Å
   O: 2 Sc at 2.12 Å, 2 Tm at 2.19–2.28 Å